Crystal structure (calculated, from a machine-learned potential, ±0.7 kcal/mol per atom)

MgCe2Se4
Space group I-42d (No. 122), 28 atoms in the conventional cell
Cell: a = 8.623 Å, c = 9.195 Å
Ce ×8 at 0.1246 0.2500 0.1250; neighbours 8 Se at 2.90–3.24 Å
Mg ×4 at 0.5000 0.5000 0.0000; neighbours 4 Se at 2.73 Å
Se ×16 at 0.0699 0.1965 0.8057; neighbours 1 Mg at 2.73 Å, 4 Ce at 2.90–3.24 Å
Volume 170.9 Å³ per formula unit, formation energy −318 kcal/mol


Crystal structures (±1.2 kcal/mol per atom)

### Mg6CeSi
Space group Amm2 (No. 38), 16 atoms in the conventional cell
Cell: a = 4.838 Å, b = 5.893 Å, c = 13.160 Å
Ce ×2 at 0.0000 0.0000 0.1963; neighbours 2 Si at 3.07 Å, 14 Mg at 3.23–4.00 Å, 2 Ce at 4.84 Å
Mg ×4 at 0.0000 0.2538 0.4388; neighbours 8 Mg at 2.90–3.45 Å, 1 Si at 2.94 Å, 2 Ce at 3.52–3.69 Å
Mg ×4 at 0.5000 0.7500 0.0739; neighbours 2 Si at 2.93 Å, 6 Mg at 2.95–3.19 Å, 2 Ce at 3.26 Å
Mg ×2 at 0.5000 0.0000 0.3588; neighbours 8 Mg at 3.03–3.19 Å, 2 Ce at 3.23 Å
Mg ×2 at 0.5000 0.5000 0.2883; neighbours 8 Mg at 3.09–3.45 Å, 4 Ce at 4.00 Å
Si ×2 at 0.0000 0.5000 0.1314; neighbours 6 Mg at 2.93 Å, 2 Ce at 3.07 Å
Volume 187.6 Å³ per formula unit, formation energy -9 kcal/mol

---

### MgCe2Si2
Space group P4/mbm (No. 127), 10 atoms in the conventional cell
Cell: a = 7.297 Å, c = 4.351 Å
Ce ×4 at 0.1788 0.6788 0.5000; neighbours 6 Si at 3.03–3.10 Å, 4 Mg at 3.45 Å, 7 Ce at 3.69–4.35 Å
Mg ×2 at 0.0000 0.0000 0.0000; neighbours 4 Si at 2.92 Å, 8 Ce at 3.45 Å
Si ×4 at 0.3836 0.8836 0.0000; neighbours 1 Si at 2.40 Å, 2 Mg at 2.92 Å, 6 Ce at 3.03–3.10 Å
Volume 115.8 Å³ per formula unit, formation energy -84 kcal/mol
Same arrangement of atoms: Pr2ScSi2, MgY2Si2, Y2InGe2, MgPr2Si2

---

### Mg23Ce6Si
Space group Fm-3m (No. 225), 120 atoms in the conventional cell
Cell: a = 14.487 Å
Ce ×24 at 0.5000 0.5000 0.7959; neighbours 1 Si at 2.96 Å, 13 Mg at 3.52–4.29 Å, 4 Ce at 4.18 Å
Mg ×32 at 0.6700 0.6700 0.8300; neighbours 9 Mg at 2.96–3.28 Å, 3 Ce at 3.52 Å
Mg ×32 at 0.3783 0.3783 0.6217; neighbours 7 Mg at 3.05–3.18 Å, 3 Ce at 3.55 Å
Mg ×24 at 0.2500 0.7500 0.5000; neighbours 8 Mg at 2.96–3.16 Å, 4 Ce at 3.68 Å
Mg ×4 at 0.5000 0.5000 0.5000; neighbours 8 Mg at 3.05 Å, 6 Ce at 4.29 Å
Si ×4 at 0.5000 0.5000 0.0000; neighbours 6 Ce at 2.96 Å
Volume 760.1 Å³ per formula unit, formation energy -108 kcal/mol
Same arrangement of atoms: Mg23Ce6Ge, Mg23La6Si, Mg23La6Sb, Er6Zn23Ge

---

### MgCeSi2
Space group I4_1/amd (No. 141), 32 atoms in the conventional cell, origin choice 2
Cell: a = 4.224 Å, c = 36.675 Å
Ce ×8 at 0.0000 0.7500 0.2027; neighbours 10 Si at 3.09–3.22 Å, 4 Mg at 3.54 Å, 6 Ce at 4.06–4.22 Å
Mg ×8 at 0.0000 0.2500 0.1249; neighbours 4 Si at 2.74 Å, 4 Mg at 2.99 Å, 4 Ce at 3.54 Å
Si ×8 at 0.5000 0.2500 0.0771; neighbours 1 Si at 2.31 Å, 4 Mg at 2.74 Å, 4 Ce at 3.18 Å
Si ×8 at 0.5000 0.2500 0.0142; neighbours 3 Si at 2.31–2.36 Å, 6 Ce at 3.09–3.22 Å
Volume 81.8 Å³ per formula unit, formation energy -56 kcal/mol
Same arrangement of atoms: MgPrSi2, MgNdSi2, MgLaSi2